Relaxed crystal structure (computed, ±0.05 eV per atom)

Mg4Si3
Space group P1 (No. 1), 28 atoms in the conventional cell
Cell: a = 5.972 Å, b = 7.749 Å, c = 12.849 Å, α = 89.48 °, β = 89.91 °, γ = 67.62 °
Mg ×1 at 0.2829 0.9365 0.0603; neighbours 4 Si at 2.61–2.78 Å, 7 Mg at 3.04–3.45 Å
Mg ×1 at 0.3277 0.5418 0.1141; neighbours 5 Si at 2.72–2.97 Å, 5 Mg at 3.04–3.38 Å
Mg ×1 at 0.7998 0.9519 0.6261; neighbours 4 Si at 2.72–3.02 Å, 7 Mg at 3.09–3.42 Å
Mg ×1 at 0.7304 0.5517 0.7511; neighbours 4 Si at 2.71–2.79 Å, 6 Mg at 3.22–3.35 Å
Mg ×1 at 0.7906 0.8853 0.1676; neighbours 4 Si at 2.75–3.13 Å, 6 Mg at 3.02–3.40 Å
Mg ×1 at 0.8887 0.3706 0.0832; neighbours 4 Si at 2.79–2.87 Å, 4 Mg at 3.12–3.50 Å
Mg ×1 at 0.3776 0.7823 0.5534; neighbours 5 Si at 2.72–3.08 Å, 8 Mg at 2.91–3.49 Å
Mg ×1 at 0.5211 0.3782 0.5563; neighbours 5 Si at 2.66–2.89 Å, 5 Mg at 2.91–3.32 Å
Mg ×1 at 0.8306 0.7885 0.3969; neighbours 4 Si at 2.75–2.87 Å, 7 Mg at 2.92–3.50 Å
Mg ×1 at 0.6611 0.2432 0.3225; neighbours 5 Si at 2.73–2.92 Å, 6 Mg at 3.18–3.40 Å
Mg ×1 at 0.1648 0.8413 0.8090; neighbours 5 Si at 2.73–3.00 Å, 8 Mg at 2.92–3.49 Å
Mg ×1 at 0.1992 0.1959 0.6752; neighbours 5 Si at 2.74–3.01 Å, 7 Mg at 3.10–3.42 Å
Mg ×1 at 0.0810 0.3995 0.3373; neighbours 6 Si at 2.67–3.14 Å, 5 Mg at 2.92–3.50 Å
Mg ×1 at 0.2323 0.9489 0.3059; neighbours 5 Si at 2.64–2.98 Å, 7 Mg at 3.17–3.50 Å
Mg ×1 at 0.3129 0.4452 0.8597; neighbours 5 Si at 2.56–3.02 Å, 5 Mg at 2.92–3.37 Å
Mg ×1 at 0.5511 0.9775 0.8504; neighbours 5 Si at 2.69–2.92 Å, 7 Mg at 2.93–3.45 Å
Si ×1 at 0.4476 0.0875 0.4789; neighbours 1 Si at 2.46 Å, 8 Mg at 2.66–3.14 Å
Si ×1 at 0.8732 0.5151 0.5426; neighbours 2 Si at 2.46–2.62 Å, 6 Mg at 2.70–3.01 Å
Si ×1 at 0.8683 0.0788 0.9634; neighbours 3 Si at 2.36–2.57 Å, 5 Mg at 2.61–3.13 Å
Si ×1 at 0.9522 0.7288 0.9770; neighbours 2 Si at 2.44–2.57 Å, 5 Mg at 2.75–2.92 Å
Si ×1 at 0.6369 0.6070 0.2483; neighbours 1 Si at 2.40 Å, 7 Mg at 2.72–2.93 Å
Si ×1 at 0.3491 0.1882 0.1842; neighbours 1 Si at 2.33 Å, 7 Mg at 2.67–2.87 Å
Si ×1 at 0.1367 0.5871 0.6670; neighbours 1 Si at 2.46 Å, 7 Mg at 2.67–2.91 Å
Si ×1 at 0.8021 0.1845 0.7837; neighbours 1 Si at 2.42 Å, 6 Mg at 2.71–3.02 Å
Si ×1 at 0.3430 0.6042 0.3758; neighbours 1 Si at 2.40 Å, 6 Mg at 2.64–2.86 Å
Si ×1 at 0.0084 0.1666 0.4852; neighbours 2 Si at 2.46–2.62 Å, 7 Mg at 2.74–3.08 Å
Si ×1 at 0.5925 0.6581 0.9491; neighbours 1 Si at 2.44 Å, 7 Mg at 2.67–3.00 Å
Si ×1 at 0.4573 0.2127 0.0117; neighbours 2 Si at 2.33–2.36 Å, 4 Mg at 2.56–2.78 Å
Volume 137.5 Å³ per formula unit, formation energy 0.28 eV per formula unit

---

Relaxed crystal structures

Ca3Si8P14
Space group P2_1/c (No. 14), 50 atoms in the conventional cell
Cell: a = 12.104 Å, b = 13.421 Å, c = 6.200 Å, β = 91.01 °
Ca ×2 at 0.5000 0.5000 0.5000; neighbours 8 P at 2.91–3.14 Å
Ca ×4 at 0.8336 0.6569 0.3217; neighbours 8 P at 2.90–3.52 Å, 2 Ca at 3.98 Å
Si ×4 at 0.4160 0.3127 0.0366; neighbours 3 P at 2.22 Å, 1 Si at 2.35 Å
Si ×4 at 0.6104 0.3138 0.0422; neighbours 3 P at 2.24 Å, 1 Si at 2.35 Å
Si ×4 at 0.8493 0.3129 0.3834; neighbours 4 P at 2.23–2.26 Å
Si ×4 at 0.8466 0.0455 0.3829; neighbours 4 P at 2.24–2.28 Å
P ×4 at 0.6616 0.0470 0.3699; neighbours 1 P at 2.19 Å, 2 Si at 2.24 Å, 1 Ca at 3.05 Å
P ×4 at 0.9178 0.4482 0.2254; neighbours 1 P at 2.23 Å, 2 Si at 2.23–2.28 Å, 1 Ca at 3.04 Å
P ×4 at 0.3581 0.0532 0.3554; neighbours 1 P at 2.19 Å, 1 Si at 2.23 Å, 2 Ca at 2.90 Å
P ×4 at 0.9084 0.8943 0.2864; neighbours 1 P at 2.23 Å, 1 Si at 2.25 Å, 3 Ca at 3.08–3.52 Å
P ×4 at 0.9245 0.1792 0.2183; neighbours 3 Si at 2.25–2.28 Å, 1 Ca at 2.96 Å
P ×4 at 0.6662 0.3286 0.3897; neighbours 3 Si at 2.23–2.25 Å, 1 Ca at 3.14 Å
P ×4 at 0.3534 0.3233 0.3721; neighbours 2 Si at 2.22 Å, 3 Ca at 2.99–3.38 Å
Volume 503.5 Å³ per formula unit, formation energy -11.78 eV per formula unit

---

IrS2
Space group Pa-3 (No. 205), 12 atoms in the conventional cell
Cell: a = 5.679 Å
Ir ×4 at 0.0000 0.0000 0.5000; neighbours 6 S at 2.34 Å
S ×8 at 0.6329 0.3671 0.8671; neighbours 3 Ir at 2.34 Å
Volume 45.8 Å³ per formula unit, formation energy -1.06 eV per formula unit

---

Li2NiP4O12
Space group P-1 (No. 2), 19 atoms in the conventional cell
Cell: a = 4.733 Å, b = 6.869 Å, c = 7.345 Å, α = 67.52 °, β = 84.26 °, γ = 72.96 °
Li ×2 at 0.0366 0.2636 0.5591; neighbours 5 O at 1.93–2.12 Å
Ni ×1 at 0.0000 0.0000 0.0000; neighbours 4 O at 1.96–1.98 Å
P ×2 at 0.4420 0.1924 0.2090; neighbours 4 O at 1.46–1.63 Å
P ×2 at 0.5685 0.6078 0.2132; neighbours 4 O at 1.47–1.62 Å
O ×2 at 0.2184 0.1500 0.3596; neighbours 1 P at 1.46 Å, 1 Li at 1.93 Å
O ×2 at 0.2812 0.2824 0.9948; neighbours 2 P at 1.62 Å
O ×2 at 0.2883 0.9887 0.7909; neighbours 1 P at 1.50 Å, 1 Ni at 1.96 Å, 1 Li at 2.12 Å
O ×2 at 0.5638 0.3882 0.1939; neighbours 2 P at 1.57 Å
O ×2 at 0.7397 0.2482 0.7912; neighbours 1 P at 1.50 Å, 1 Ni at 1.98 Å, 1 Li at 2.09 Å
O ×2 at 0.2316 0.4463 0.6235; neighbours 1 P at 1.47 Å, 2 Li at 1.97–2.05 Å
Volume 211.0 Å³ per formula unit, formation energy -45.17 eV per formula unit

---

Pr5Co19B6
Space group P6/mmm (No. 191), 30 atoms in the conventional cell
Cell: a = 5.118 Å, c = 16.517 Å
Pr ×1 at 0.0000 0.0000 0.5000; neighbours 12 Co at 2.93 Å, 6 B at 2.96 Å, 2 Pr at 3.38 Å
Pr ×2 at 0.0000 0.0000 0.2955; neighbours 18 Co at 2.96–3.25 Å, 2 Pr at 3.34–3.38 Å
Pr ×2 at 0.0000 0.0000 0.0935; neighbours 12 Co at 2.88–2.99 Å, 6 B at 2.96 Å, 2 Pr at 3.09–3.34 Å
Co ×6 at 0.0000 0.5000 0.4136; neighbours 2 B at 2.05 Å, 7 Co at 2.46–2.86 Å, 4 Pr at 2.93–3.22 Å
Co ×4 at 0.6667 0.3333 0.2941; neighbours 9 Co at 2.46–2.96 Å, 3 Pr at 2.96 Å
Co ×6 at 0.0000 0.5000 0.1741; neighbours 2 B at 2.05 Å, 7 Co at 2.47–2.87 Å, 4 Pr at 2.88–3.25 Å
Co ×3 at 0.0000 0.5000 0.0000; neighbours 4 B at 2.08 Å, 6 Co at 2.56–2.87 Å, 4 Pr at 2.99 Å
B ×2 at 0.6667 0.3333 0.5000; neighbours 6 Co at 2.05 Å, 3 Pr at 2.96 Å
B ×4 at 0.6667 0.3333 0.0882; neighbours 6 Co at 2.05–2.08 Å, 3 Pr at 2.96 Å
Volume 374.7 Å³ per formula unit, formation energy -7.70 eV per formula unit
Same arrangement of atoms: Lu5Ni19B6, Nd5Co19B6

---

Cs3InCl6
Space group Fm-3m (No. 225), 40 atoms in the conventional cell
Cell: a = 11.294 Å
Cs ×8 at 0.7500 0.7500 0.2500; neighbours 12 Cl at 4.01 Å
Cs ×4 at 0.0000 0.0000 0.0000; neighbours 6 Cl at 3.16 Å
In ×4 at 0.0000 0.5000 0.0000; neighbours 6 Cl at 2.49 Å
Cl ×24 at 0.7204 0.0000 0.0000; neighbours 1 In at 2.49 Å, 5 Cs at 3.16–4.01 Å
Volume 360.2 Å³ per formula unit, formation energy -19.55 eV per formula unit
Same arrangement of atoms: Cs3CeF6, Cs3AsBr6, Rb3CoF6, Rb3AlI6

---

Ba3As14
Space group P2_1/c (No. 14), 34 atoms in the conventional cell
Cell: a = 6.816 Å, b = 13.596 Å, c = 12.036 Å, β = 124.44 °
Ba ×2 at 0.0000 0.0000 0.0000; neighbours 14 As at 3.37–4.14 Å, 4 Ba at 4.45–5.27 Å
Ba ×4 at 0.1766 0.1572 0.3701; neighbours 12 As at 3.30–4.05 Å, 2 Ba at 4.45–5.27 Å
As ×4 at 0.2924 0.5041 0.1843; neighbours 3 As at 2.41–2.50 Å, 3 Ba at 3.55–4.12 Å
As ×4 at 0.0385 0.3566 0.1373; neighbours 3 As at 2.42–2.52 Å, 2 Ba at 3.62–3.83 Å
As ×4 at 0.3895 0.5597 0.8264; neighbours 2 As at 2.41–2.44 Å, 3 Ba at 3.37–3.46 Å
As ×4 at 0.6500 0.1865 0.9780; neighbours 2 As at 2.39–2.44 Å, 3 Ba at 3.39–4.02 Å
As ×4 at 0.3159 0.0782 0.8736; neighbours 3 As at 2.39–2.52 Å, 3 Ba at 3.43–4.14 Å
As ×4 at 0.2602 0.2208 0.1307; neighbours 2 As at 2.42 Å, 3 Ba at 3.30–3.39 Å
As ×4 at 0.6608 0.2181 0.7819; neighbours 3 As at 2.42–2.44 Å, 2 Ba at 3.48–3.76 Å
Volume 459.9 Å³ per formula unit, formation energy -9.21 eV per formula unit

---

Er6RuTe2
Space group P-62m (No. 189), 9 atoms in the conventional cell
Cell: a = 8.132 Å, c = 3.974 Å
Er ×3 at 0.0000 0.6046 0.5000; neighbours 4 Te at 3.19 Å, 1 Ru at 3.22 Å, 12 Er at 3.44–4.32 Å
Er ×3 at 0.2393 0.0000 0.0000; neighbours 2 Ru at 2.78 Å, 2 Te at 3.16 Å, 10 Er at 3.37–3.97 Å
Te ×2 at 0.3333 0.6667 0.0000; neighbours 9 Er at 3.16–3.19 Å
Ru ×1 at 0.0000 0.0000 0.5000; neighbours 9 Er at 2.78–3.22 Å
Volume 227.6 Å³ per formula unit, formation energy -7.46 eV per formula unit
Same arrangement of atoms: Er6CoTe2, Dy6FeSb2, Er6FeSb2, Hf6NiSb2

---

La21Mn8C12Bi7
Space group Fm-3m (No. 225), 192 atoms in the conventional cell
Cell: a = 16.457 Å
La ×48 at 0.6700 0.1700 0.0000; neighbours 2 C at 2.55 Å, 2 Mn at 3.31 Å, 3 Bi at 3.43–3.96 Å, 9 La at 3.72–3.96 Å
La ×32 at 0.8647 0.8647 0.1353; neighbours 3 C at 2.71 Å, 3 Mn at 3.11 Å, 3 Bi at 3.38 Å, 10 La at 3.86–4.45 Å
La ×4 at 0.0000 0.0000 0.0000; neighbours 6 Bi at 3.45 Å, 8 La at 3.86 Å
Mn ×32 at 0.6973 0.6973 0.3027; neighbours 3 C at 1.94 Å, 3 Mn at 2.45 Å, 6 La at 3.11–3.31 Å
Bi ×24 at 0.0000 0.0000 0.2099; neighbours 9 La at 3.38–3.45 Å
Bi ×4 at 0.0000 0.0000 0.5000; neighbours 12 La at 3.96 Å
C ×48 at 0.7500 0.7500 0.3938; neighbours 2 Mn at 1.94 Å, 4 La at 2.55–2.71 Å
Volume 1114.3 Å³ per formula unit, formation energy -30.20 eV per formula unit
Same arrangement of atoms: La21Mn8Sn7C12, La21Fe8Sn7C12, Ce21Fe8C12Bi7, Pr21Fe8C12Bi7